## Crystal structures (computed, ±0.05 eV/atom)

### Na2Mg2P3NO9
Space group P2_13 (No. 198), 68 atoms in the conventional cell
Cell: a = 9.200 Å
Na ×4 at 0.9610 0.4610 0.0390; neighbours 6 O at 2.30–2.91 Å, 1 N at 2.56 Å
Na ×4 at 0.2059 0.7059 0.7941; neighbours 9 O at 2.35–3.00 Å
Mg ×4 at 0.4232 0.9232 0.5768; neighbours 6 O at 2.00–2.06 Å
Mg ×4 at 0.6015 0.1015 0.3985; neighbours 6 O at 2.05–2.12 Å
P ×12 at 0.7390 0.1583 0.0910; neighbours 3 O at 1.51 Å, 1 N at 1.74 Å
N ×4 at 0.8003 0.3003 0.1997; neighbours 3 P at 1.74 Å, 1 Na at 2.56 Å
O ×12 at 0.1287 0.2781 0.0129; neighbours 1 P at 1.51 Å, 1 Mg at 2.00 Å, 2 Na at 2.30–3.00 Å
O ×12 at 0.8669 0.1008 0.0043; neighbours 1 P at 1.52 Å, 2 Mg at 2.06–2.12 Å, 1 Na at 2.99 Å
O ×12 at 0.6740 0.0477 0.1944; neighbours 1 P at 1.52 Å, 1 Mg at 2.05 Å, 2 Na at 2.35–2.91 Å
Volume 194.6 Å³ per formula unit, formation energy −2.623 eV/atom

---

### Mg2NbN3
Space group C2/m (No. 12), 24 atoms in the conventional cell
Cell: a = 5.338 Å, b = 9.232 Å, c = 5.334 Å, β = 109.62 °
Mg ×4 at 0.5000 0.6630 0.0000; neighbours 6 N at 2.19–2.26 Å
Mg ×2 at 0.5000 0.0000 0.0000; neighbours 6 N at 2.15–2.26 Å
Mg ×2 at 0.5000 0.5000 0.5000; neighbours 6 N at 2.19–2.21 Å
Nb ×4 at 0.5000 0.1681 0.5000; neighbours 6 N at 2.09–2.12 Å
N ×8 at 0.2517 0.8262 0.7336; neighbours 2 Nb at 2.09 Å, 4 Mg at 2.19–2.26 Å
N ×4 at 0.7322 0.0000 0.7385; neighbours 2 Nb at 2.12 Å, 4 Mg at 2.15–2.22 Å
Volume 61.9 Å³ per formula unit, formation energy −1.120 eV/atom

---

### MgNb4N4O4
Space group P1 (No. 1), 13 atoms in the conventional cell
Cell: a = 3.862 Å, b = 6.743 Å, c = 7.123 Å, α = 71.56 °, β = 74.36 °, γ = 89.83 °
Mg ×1 at 0.3027 0.9962 0.3932; neighbours 4 O at 1.98–2.00 Å, 1 N at 2.12 Å
Nb ×1 at 0.0759 0.6687 0.8098; neighbours 3 O at 1.90–2.18 Å, 3 N at 2.01–2.29 Å, 1 Nb at 2.77 Å
Nb ×1 at 0.1873 0.3035 0.6355; neighbours 4 N at 1.88–2.31 Å, 2 O at 1.90–2.66 Å
Nb ×1 at 0.8130 0.6745 0.3766; neighbours 4 N at 1.89–2.06 Å, 2 O at 2.06–2.63 Å
Nb ×1 at 0.9012 0.3462 0.1853; neighbours 3 O at 1.96–2.24 Å, 3 N at 2.00–2.30 Å, 1 Nb at 2.77 Å
N ×1 at 0.0586 0.3303 0.8992; neighbours 3 Nb at 1.88–2.16 Å
N ×1 at 0.2616 0.6641 0.4780; neighbours 4 Nb at 2.04–2.31 Å, 1 Mg at 2.12 Å
N ×1 at 0.7431 0.3543 0.5185; neighbours 4 Nb at 2.06–2.30 Å
N ×1 at 0.9512 0.6737 0.1014; neighbours 3 Nb at 1.89–2.09 Å
O ×1 at 0.6190 0.6818 0.7569; neighbours 3 Nb at 1.90–2.63 Å
O ×1 at 0.1617 0.0100 0.6777; neighbours 2 Nb at 1.90–2.18 Å, 1 Mg at 1.98 Å
O ×1 at 0.8409 0.9952 0.3161; neighbours 2 Mg at 2.00 Å, 2 Nb at 2.06–2.24 Å
O ×1 at 0.3749 0.3025 0.2482; neighbours 3 Nb at 1.96–2.66 Å, 1 Mg at 1.98 Å
Volume 168.7 Å³ per formula unit, formation energy −1.800 eV/atom

---

### MgNb4N4O4
Space group Cm (No. 8), 26 atoms in the conventional cell
Cell: a = 12.502 Å, b = 4.151 Å, c = 6.709 Å, β = 108.36 °
Mg ×2 at 0.9487 0.5000 0.6470; neighbours 2 O at 2.03–2.07 Å, 3 N at 2.08–2.11 Å
Nb ×2 at 0.6201 0.5000 0.7166; neighbours 3 O at 1.82–2.08 Å, 3 N at 2.07–2.29 Å
Nb ×2 at 0.7001 0.5000 0.3169; neighbours 4 N at 1.87–2.18 Å, 2 O at 2.01–2.28 Å
Nb ×2 at 0.7833 0.0000 0.6559; neighbours 4 N at 2.06 Å, 2 O at 2.12–2.18 Å
Nb ×2 at 0.8919 0.0000 0.2706; neighbours 3 O at 1.80–2.11 Å, 3 N at 1.98–2.41 Å
N ×2 at 0.5589 0.5000 0.3571; neighbours 3 Nb at 1.87–2.29 Å
N ×2 at 0.7812 0.5000 0.6566; neighbours 4 Nb at 2.08–2.18 Å, 1 Mg at 2.11 Å
N ×2 at 0.7355 0.0000 0.3303; neighbours 4 Nb at 2.08–2.12 Å
N ×2 at 0.9470 0.0000 0.6485; neighbours 3 Nb at 2.06–2.41 Å, 2 Mg at 2.08 Å
O ×2 at 0.6174 0.0000 0.6979; neighbours 1 Mg at 2.03 Å, 3 Nb at 2.08–2.18 Å
O ×2 at 0.6624 0.5000 0.0028; neighbours 2 Nb at 1.82–2.01 Å
O ×2 at 0.8495 0.0000 0.9887; neighbours 2 Nb at 1.80–2.12 Å
O ×2 at 0.8832 0.5000 0.3232; neighbours 1 Mg at 2.07 Å, 3 Nb at 2.11–2.28 Å
Volume 165.2 Å³ per formula unit, formation energy −1.744 eV/atom

---

### Mg4N6O19
Space group P1 (No. 1), 87 atoms in the conventional cell
Cell: a = 5.809 Å, b = 14.371 Å, c = 14.377 Å, α = 119.92 °, β = 90.18 °, γ = 90.01 °
Mg: neighbours 4 to 7 O at 1.91–2.41 Å
N: neighbours 3 O at 1.19–1.32 Å
O: neighbours 0 to 1 N at 1.19–1.32 Å, 0 to 4 Mg at 1.91–2.41 Å
Volume 346.7 Å³ per formula unit, formation energy −1.023 eV/atom

---

### MgN2O6
Space group Pca2_1 (No. 29), 72 atoms in the conventional cell
Cell: a = 7.422 Å, b = 15.003 Å, c = 7.298 Å
Mg ×4 at 0.0139 0.3799 0.7848; neighbours 6 O at 2.07–2.14 Å
Mg ×4 at 0.0187 0.8732 0.7592; neighbours 6 O at 2.08–2.13 Å
N ×4 at 0.1459 0.7852 0.0958; neighbours 3 O at 1.24 Å
N ×4 at 0.1598 0.2969 0.1264; neighbours 3 O at 1.24 Å
N ×4 at 0.1648 0.5527 0.9319; neighbours 3 O at 1.24 Å
N ×4 at 0.1759 0.0447 0.9265; neighbours 3 O at 1.24 Å
O ×4 at 0.0449 0.7734 0.9613; neighbours 1 N at 1.25 Å, 1 Mg at 2.11 Å
O ×4 at 0.0509 0.0455 0.0397; neighbours 1 N at 1.24 Å, 1 Mg at 2.08 Å
O ×4 at 0.0305 0.5571 0.0338; neighbours 1 N at 1.25 Å, 1 Mg at 2.09 Å
O ×4 at 0.0470 0.2373 0.0974; neighbours 1 N at 1.24 Å, 1 Mg at 2.09 Å
O ×4 at 0.1499 0.7310 0.2242; neighbours 1 N at 1.24 Å, 1 Mg at 2.11 Å
O ×4 at 0.1488 0.3691 0.0437; neighbours 1 N at 1.24 Å, 1 Mg at 2.14 Å
O ×4 at 0.1681 0.4978 0.8039; neighbours 1 N at 1.25 Å, 1 Mg at 2.11 Å
O ×4 at 0.1825 0.9848 0.8093; neighbours 1 N at 1.24 Å, 1 Mg at 2.10 Å
O ×4 at 0.2434 0.8528 0.1003; neighbours 1 N at 1.25 Å, 1 Mg at 2.13 Å
O ×4 at 0.2049 0.6031 0.4566; neighbours 1 N at 1.24 Å, 1 Mg at 2.07 Å
O ×4 at 0.2054 0.1036 0.4299; neighbours 1 N at 1.25 Å, 1 Mg at 2.11 Å
O ×4 at 0.2153 0.2846 0.7374; neighbours 1 N at 1.24 Å, 1 Mg at 2.10 Å
Volume 101.6 Å³ per formula unit, formation energy −0.937 eV/atom

---

### MgN2O6
Space group Pa-3 (No. 205), 36 atoms in the conventional cell
Cell: a = 7.487 Å
Mg ×4 at 0.0000 0.0000 0.0000; neighbours 6 O at 2.09 Å
N ×8 at 0.1772 0.6772 0.8228; neighbours 3 O at 1.24 Å
O ×24 at 0.0594 0.7057 0.3220; neighbours 1 N at 1.24 Å, 1 Mg at 2.09 Å
Volume 104.9 Å³ per formula unit, formation energy −0.944 eV/atom
Same arrangement of atoms: MnN2O6, ZnN2O6

---

### MgN2O6
Space group R-3 (No. 148), 324 atoms in the conventional cell
Cell: a = 10.430 Å, c = 38.634 Å
Mg ×9 at 0.3333 0.1667 0.6667; neighbours 6 O at 2.03–2.12 Å
Mg ×3 at 0.3333 0.6667 0.6667; neighbours 6 O at 2.06 Å
Mg ×18 at 0.5009 0.9979 0.7754; neighbours 6 O at 2.07–2.12 Å
Mg ×6 at 0.0000 0.0000 0.7878; neighbours 6 O at 2.05–2.11 Å
N ×6 at 0.6667 0.3333 0.6818; neighbours 3 O at 1.24 Å
N ×18 at 0.3824 0.9448 0.7024; neighbours 3 O at 1.24 Å
N ×6 at 0.3333 0.6667 0.7712; neighbours 3 O at 1.24 Å
N ×6 at 0.6667 0.3333 0.7796; neighbours 3 O at 1.24 Å
N ×18 at 0.2559 0.2142 0.7395; neighbours 3 O at 1.24 Å
N ×18 at 0.2780 0.0222 0.8228; neighbours 3 O at 1.24 Å
O ×18 at 0.5463 0.3312 0.6821; neighbours 1 N at 1.24 Å, 1 Mg at 2.10 Å
O ×18 at 0.4026 0.0185 0.7292; neighbours 1 N at 1.24 Å, 1 Mg at 2.12 Å
O ×18 at 0.3912 0.8307 0.7033; neighbours 1 N at 1.24 Å, 1 Mg at 2.06 Å
O ×18 at 0.3529 0.9846 0.6746; neighbours 1 N at 1.25 Å, 1 Mg at 2.03 Å
O ×18 at 0.2183 0.6748 0.7711; neighbours 1 N at 1.24 Å, 1 Mg at 2.07 Å
O ×18 at 0.5450 0.2166 0.7796; neighbours 1 N at 1.24 Å, 1 Mg at 2.10 Å
O ×18 at 0.3790 0.3293 0.7395; neighbours 1 N at 1.24 Å, 1 Mg at 2.10 Å
O ×18 at 0.1760 0.1804 0.7657; neighbours 1 N at 1.24 Å, 1 Mg at 2.05 Å
O ×18 at 0.2131 0.1345 0.7132; neighbours 1 N at 1.24 Å, 1 Mg at 2.12 Å
O ×18 at 0.3029 0.9664 0.7971; neighbours 1 N at 1.24 Å, 1 Mg at 2.10 Å
O ×18 at 0.1618 0.0279 0.8245; neighbours 1 N at 1.24 Å, 1 Mg at 2.11 Å
O ×18 at 0.3682 0.0715 0.8473; neighbours 1 N at 1.25 Å, 1 Mg at 2.08 Å
Volume 101.1 Å³ per formula unit, formation energy −0.946 eV/atom